# Crystal structures (computed, ±4 kJ/mol per atom)

USb2F15
Space group P2_1/c (No. 14), 72 atoms in the conventional cell
Cell: a = 9.777 Å, b = 15.281 Å, c = 7.812 Å, β = 90.27 °
U ×4 at 0.4085 0.3257 0.2464; neighbours 9 F at 2.02–2.99 Å
Sb ×4 at 0.9004 0.2466 0.0040; neighbours 6 F at 1.83–2.02 Å
Sb ×4 at 0.3656 0.4269 0.7475; neighbours 6 F at 1.83–1.90 Å
F ×4 at 0.6142 0.3128 0.2351; neighbours 1 U at 2.02 Å
F ×4 at 0.3563 0.4237 0.9905; neighbours 1 Sb at 1.90 Å, 1 U at 2.55 Å
F ×4 at 0.9584 0.5072 0.9270
F ×4 at 0.9028 0.2156 0.7521; neighbours 2 Sb at 2.02 Å
F ×4 at 0.0545 0.1863 0.4673; neighbours 1 Sb at 1.85 Å
F ×4 at 0.0095 0.3476 0.5558; neighbours 1 Sb at 1.83 Å
F ×4 at 0.7496 0.3222 0.5413; neighbours 1 Sb at 1.84 Å
F ×4 at 0.7915 0.1585 0.4503; neighbours 1 Sb at 1.85 Å
F ×4 at 0.2072 0.1467 0.7670; neighbours 1 U at 2.02 Å
F ×4 at 0.4121 0.2498 0.9956; neighbours 2 U at 2.26 Å
F ×4 at 0.5170 0.0254 0.7354; neighbours 1 Sb at 1.90 Å, 1 U at 2.51 Å
F ×4 at 0.5204 0.1441 0.2593; neighbours 1 Sb at 1.86 Å, 1 U at 2.99 Å
F ×4 at 0.2663 0.1794 0.2364; neighbours 1 Sb at 1.89 Å, 1 U at 2.63 Å
F ×4 at 0.2132 0.0037 0.2330; neighbours 1 Sb at 1.83 Å
F ×4 at 0.3853 0.0727 0.0056; neighbours 1 Sb at 1.90 Å, 1 U at 2.56 Å
Volume 291.8 Å³ per formula unit, formation energy -4575 kJ/mol

XeSbF11
Space group Pnma (No. 62), 52 atoms in the conventional cell
Cell: a = 16.630 Å, b = 8.031 Å, c = 5.717 Å
Sb ×4 at 0.5442 0.7500 0.2123; neighbours 6 F at 1.86–1.90 Å
Xe ×4 at 0.3488 0.7500 0.7010; neighbours 5 F at 1.81–1.85 Å
F ×4 at 0.2426 0.7500 0.6284; neighbours 1 Xe at 1.81 Å
F ×8 at 0.3470 0.5912 0.4679; neighbours 1 Xe at 1.84 Å
F ×8 at 0.3111 0.5907 0.9071; neighbours 1 Xe at 1.85 Å
F ×4 at 0.4909 0.7500 0.5048; neighbours 1 Sb at 1.89 Å
F ×4 at 0.5894 0.7500 0.9156; neighbours 1 Sb at 1.86 Å
F ×4 at 0.6450 0.7500 0.3557; neighbours 1 Sb at 1.87 Å
F ×8 at 0.5426 0.5159 0.2207; neighbours 1 Sb at 1.88 Å
F ×4 at 0.4397 0.7500 0.0785; neighbours 1 Sb at 1.90 Å
Volume 190.9 Å³ per formula unit, formation energy -1770 kJ/mol

XeSb2F16
Space group P-1 (No. 2), 38 atoms in the conventional cell
Cell: a = 8.451 Å, b = 8.470 Å, c = 9.078 Å, α = 74.97 °, β = 68.85 °, γ = 76.45 °
Sb ×2 at 0.7048 0.1015 0.2460; neighbours 6 F at 1.85–2.02 Å
Sb ×2 at 0.0842 0.2706 0.2558; neighbours 6 F at 1.85–2.03 Å
Xe ×2 at 0.6220 0.2666 0.7063; neighbours 5 F at 1.81–1.84 Å
F ×2 at 0.5327 0.4242 0.8279; neighbours 1 Xe at 1.81 Å
F ×2 at 0.5402 0.1348 0.9043; neighbours 1 Xe at 1.84 Å
F ×2 at 0.4020 0.3143 0.6952; neighbours 1 Xe at 1.84 Å
F ×2 at 0.6699 0.4514 0.5485; neighbours 1 Xe at 1.84 Å
F ×2 at 0.8121 0.2716 0.7578; neighbours 1 Xe at 1.84 Å
F ×2 at 0.8052 0.9390 0.3799; neighbours 1 Sb at 1.85 Å
F ×2 at 0.6304 0.2817 0.1075; neighbours 1 Sb at 1.85 Å
F ×2 at 0.8097 0.9868 0.0785; neighbours 1 Sb at 1.85 Å
F ×2 at 0.5019 0.0114 0.3155; neighbours 1 Sb at 1.87 Å
F ×2 at 0.6191 0.2309 0.4066; neighbours 1 Sb at 1.88 Å
F ×2 at 0.9203 0.2036 0.1736; neighbours 2 Sb at 2.02 Å
F ×2 at 0.9507 0.4779 0.2425; neighbours 1 Sb at 1.85 Å
F ×2 at 0.2145 0.3183 0.0415; neighbours 1 Sb at 1.85 Å
F ×2 at 0.2332 0.3282 0.3329; neighbours 1 Sb at 1.85 Å
F ×2 at 0.1872 0.0481 0.2663; neighbours 1 Sb at 1.88 Å
F ×2 at 0.9292 0.2045 0.4603; neighbours 1 Sb at 1.88 Å
Volume 289.1 Å³ per formula unit, formation energy -3136 kJ/mol

XeSb2F13
Space group P-1 (No. 2), 32 atoms in the conventional cell
Cell: a = 7.491 Å, b = 8.557 Å, c = 8.950 Å, α = 97.87 °, β = 107.58 °, γ = 112.19 °
Sb ×2 at 0.6670 0.4380 0.2677; neighbours 6 F at 1.85–2.02 Å
Sb ×2 at 0.8524 0.0516 0.2352; neighbours 6 F at 1.85–2.04 Å
Xe ×2 at 0.2633 0.7384 0.2350; neighbours 2 F at 1.92 Å
F ×2 at 0.1220 0.4851 0.1690; neighbours 1 Xe at 1.93 Å
F ×2 at 0.3501 0.9831 0.3324; neighbours 1 Xe at 1.92 Å
F ×2 at 0.9491 0.5999 0.3761; neighbours 1 Sb at 1.87 Å
F ×2 at 0.4010 0.2572 0.1539; neighbours 1 Sb at 1.85 Å
F ×2 at 0.6525 0.4009 0.4644; neighbours 1 Sb at 1.86 Å
F ×2 at 0.7043 0.4501 0.0713; neighbours 1 Sb at 1.87 Å
F ×2 at 0.5769 0.6128 0.2746; neighbours 1 Sb at 1.86 Å
F ×2 at 0.7734 0.2539 0.2640; neighbours 2 Sb at 2.02–2.04 Å
F ×2 at 0.9120 0.8613 0.2008; neighbours 1 Sb at 1.85 Å
F ×2 at 0.8068 0.0242 0.4251; neighbours 1 Sb at 1.86 Å
F ×2 at 0.8672 0.1055 0.0439; neighbours 1 Sb at 1.86 Å
F ×2 at 0.5615 0.9139 0.1241; neighbours 1 Sb at 1.89 Å
F ×2 at 0.1254 0.2172 0.3549; neighbours 1 Sb at 1.85 Å
Volume 242.7 Å³ per formula unit, formation energy -2872 kJ/mol

Xe2Sb5F40
Space group P1 (No. 1), 47 atoms in the conventional cell
Cell: a = 7.778 Å, b = 8.252 Å, c = 12.687 Å, α = 85.12 °, β = 76.28 °, γ = 66.12 °
Sb ×1 at 0.0564 0.0334 0.9753; neighbours 5 F at 1.83–1.85 Å
Sb ×1 at 0.1595 0.5053 0.7586; neighbours 6 F at 1.85–2.05 Å
Sb ×1 at 0.8459 0.5223 0.2274; neighbours 6 F at 1.85–2.04 Å
Sb ×1 at 0.9278 0.2456 0.6243; neighbours 6 F at 1.85–2.01 Å
Sb ×1 at 0.0727 0.7744 0.3673; neighbours 6 F at 1.85–2.02 Å
Xe ×1 at 0.6013 0.8334 0.6810; neighbours 4 F at 1.88 Å
Xe ×1 at 0.3917 0.1917 0.3223; neighbours 5 F at 1.81–1.85 Å
F ×1 at 0.6565 0.9531 0.7795; neighbours 1 Xe at 1.88 Å
F ×1 at 0.3285 0.0580 0.2414; neighbours 1 Xe at 1.84 Å
F ×1 at 0.6329 0.6449 0.7793; neighbours 1 Xe at 1.88 Å
F ×1 at 0.3848 0.3505 0.2106; neighbours 1 Xe at 1.84 Å
F ×1 at 0.4954 0.0557 0.6162; neighbours 1 Xe at 1.89 Å
F ×1 at 0.4786 0.9916 0.4045; neighbours 1 Xe at 1.85 Å
F ×1 at 0.4660 0.7552 0.6060; neighbours 1 Xe at 1.89 Å
F ×1 at 0.5314 0.2777 0.3831; neighbours 1 Xe at 1.84 Å
F ×1 at 0.2937 0.9389 0.8790; neighbours 1 Sb at 1.85 Å
F ×1 at 0.6268 0.0755 0.2366; neighbours 1 Xe at 1.81 Å
F ×1 at 0.9737 0.9136 0.0915; neighbours 1 Sb at 1.84 Å
F ×1 at 0.8975 0.2603 0.9493; neighbours 1 Sb at 1.83 Å
F ×1 at 0.9543 0.9421 0.8899; neighbours 1 Sb at 1.84 Å
F ×1 at 0.1698 0.1098 0.0617; neighbours 1 Sb at 1.84 Å
F ×1 at 0.0304 0.3556 0.7161; neighbours 2 Sb at 2.01–2.05 Å
F ×1 at 0.9345 0.6984 0.2782; neighbours 2 Sb at 2.02–2.04 Å
F ×1 at 0.9552 0.5752 0.8781; neighbours 1 Sb at 1.85 Å
F ×1 at 0.0512 0.4865 0.1099; neighbours 1 Sb at 1.85 Å
F ×1 at 0.2858 0.2983 0.8283; neighbours 1 Sb at 1.86 Å
F ×1 at 0.6878 0.7158 0.1616; neighbours 1 Sb at 1.85 Å
F ×1 at 0.0001 0.6824 0.6797; neighbours 1 Sb at 1.88 Å
F ×1 at 0.0204 0.3547 0.3042; neighbours 1 Sb at 1.89 Å
F ×1 at 0.2796 0.6374 0.7963; neighbours 1 Sb at 1.85 Å
F ×1 at 0.7716 0.3568 0.1832; neighbours 1 Sb at 1.85 Å
F ×1 at 0.3389 0.4235 0.6292; neighbours 1 Sb at 1.85 Å
F ×1 at 0.6626 0.5782 0.3569; neighbours 1 Sb at 1.85 Å
F ×1 at 0.8337 0.1439 0.5396; neighbours 1 Sb at 1.85 Å
F ×1 at 0.1944 0.8423 0.4532; neighbours 1 Sb at 1.85 Å
F ×1 at 0.0823 0.0347 0.6785; neighbours 1 Sb at 1.86 Å
F ×1 at 0.9493 0.0005 0.3182; neighbours 1 Sb at 1.85 Å
F ×1 at 0.1455 0.2274 0.5136; neighbours 1 Sb at 1.89 Å
F ×1 at 0.8523 0.8058 0.4772; neighbours 1 Sb at 1.88 Å
F ×1 at 0.8083 0.4774 0.5786; neighbours 1 Sb at 1.87 Å
F ×1 at 0.1742 0.5346 0.4062; neighbours 1 Sb at 1.88 Å
F ×1 at 0.7248 0.2796 0.7428; neighbours 1 Sb at 1.85 Å
F ×1 at 0.2731 0.7225 0.2456; neighbours 1 Sb at 1.85 Å
F ×1 at 0.5273 0.6003 0.0090
F ×1 at 0.5852 0.9882 0.0250
F ×1 at 0.3492 0.5852 0.0219
F ×1 at 0.5372 0.1618 0.9841
Volume 723.3 Å³ per formula unit, formation energy -7401 kJ/mol

XeSbF7
Space group P2_1/c (No. 14), 36 atoms in the conventional cell
Cell: a = 5.297 Å, b = 11.059 Å, c = 10.840 Å, β = 94.69 °
Sb ×4 at 0.4038 0.4886 0.7286; neighbours 6 F at 1.86–1.97 Å
Xe ×4 at 0.0336 0.7337 0.5240; neighbours 2 F at 1.89–2.28 Å
F ×4 at 0.8762 0.8817 0.4756; neighbours 1 Xe at 1.89 Å
F ×4 at 0.5816 0.4255 0.8691; neighbours 1 Sb at 1.86 Å
F ×4 at 0.5091 0.3661 0.6256; neighbours 1 Sb at 1.87 Å
F ×4 at 0.2097 0.5514 0.5797; neighbours 1 Sb at 1.97 Å, 1 Xe at 2.28 Å
F ×4 at 0.2720 0.6189 0.8120; neighbours 1 Sb at 1.87 Å
F ×4 at 0.1172 0.3956 0.7540; neighbours 1 Sb at 1.87 Å
F ×4 at 0.6717 0.5860 0.6868; neighbours 1 Sb at 1.87 Å
Volume 158.2 Å³ per formula unit, formation energy -1550 kJ/mol